## Crystal structures (computed, machine-learned potential, ±0.05 eV/atom)

### Be12Ta
Space group I4/mmm (No. 139), 26 atoms in the conventional cell
Cell: a = 7.281 Å, c = 4.208 Å
Ta ×2 at 0.0000 0.0000 0.0000
Be ×8 at 0.0000 0.6477 0.0000
Be ×8 at 0.2500 0.2500 0.7500
Be ×8 at 0.0000 0.2158 0.5000
Volume 111.6 Å³ per formula unit, formation energy -0.143 eV/atom

---

### Cs2NaAsCl6
Space group Fm-3m (No. 225), 40 atoms in the conventional cell
Cell: a = 10.385 Å
Cs ×8 at 0.7500 0.2500 0.2500
Na ×4 at 0.0000 0.0000 0.0000
As ×4 at 0.0000 0.0000 0.5000
Cl ×24 at 0.7615 0.5000 0.0000
Volume 280.0 Å³ per formula unit, formation energy -1.707 eV/atom
Same arrangement of atoms: Rb2TlScI6, Sr2NdFeO6, K2CuTbCl6, Sr2CoWO6

---

### CdC4N6
Space group Pnnm (No. 58), 22 atoms in the conventional cell
Cell: a = 6.176 Å, b = 7.372 Å, c = 7.748 Å
Cd ×2 at 0.0000 0.0000 0.5000
C ×8 at 0.2196 0.6343 0.6457
N ×4 at 0.3524 0.2023 0.0000
N ×8 at 0.2717 0.5831 0.2186
Volume 176.4 Å³ per formula unit, formation energy 0.371 eV/atom

---

### SrCo2Ge2
Space group I4/mmm (No. 139), 10 atoms in the conventional cell
Cell: a = 4.033 Å, c = 10.695 Å
Sr ×2 at 0.0000 0.0000 0.0000
Co ×4 at 0.0000 0.5000 0.2500
Ge ×4 at 0.5000 0.5000 0.1362
Volume 87.0 Å³ per formula unit, formation energy -0.460 eV/atom

---

### MgW2P8O24
Space group C2 (No. 5), 70 atoms in the conventional cell
Cell: a = 11.763 Å, b = 8.284 Å, c = 10.091 Å, β = 118.93 °
Mg ×2 at 0.0000 0.0491 0.5000
P ×4 at 0.0177 0.2616 0.2315
P ×4 at 0.3069 0.9983 0.5482
P ×4 at 0.5129 0.2378 0.7265
P ×4 at 0.8133 0.5059 0.0578
W ×4 at 0.2539 0.2532 0.7554
O ×4 at 0.9422 0.4043 0.1137
O ×4 at 0.2225 0.5693 0.0939
O ×4 at 0.2652 0.9377 0.3944
O ×4 at 0.4523 0.7419 0.3312
O ×4 at 0.4503 0.2476 0.8240
O ×4 at 0.4298 0.1076 0.5943
O ×4 at 0.7873 0.9069 0.9314
O ×4 at 0.6472 0.1470 0.8198
O ×4 at 0.6514 0.8561 0.3351
O ×4 at 0.5327 0.3797 0.6535
O ×4 at 0.0410 0.1222 0.1628
O ×4 at 0.7042 0.5908 0.5674
Volume 430.3 Å³ per formula unit, formation energy -2.287 eV/atom

---

### Na5MnO5
Space group C2/c (No. 15), 44 atoms in the conventional cell
Cell: a = 6.098 Å, b = 10.012 Å, c = 9.695 Å, β = 107.13 °
Na ×8 at 0.3131 0.3414 0.9133
Na ×8 at 0.1743 0.3905 0.5520
Na ×4 at 0.0000 0.6632 0.7500
Mn ×4 at 0.0000 0.0971 0.7500
O ×8 at 0.1162 0.1787 0.6281
O ×8 at 0.7984 0.6049 0.8938
O ×4 at 0.0000 0.9224 0.7500
Volume 141.4 Å³ per formula unit, formation energy -1.661 eV/atom

* * *

## Crystal structure (±3 kJ/mol per atom)

MgFe2BiSi2O9
Space group P1 (No. 1), 15 atoms in the conventional cell
Cell: a = 5.195 Å, b = 5.209 Å, c = 7.891 Å, α = 95.62 °, β = 96.29 °, γ = 119.19 °
Mg ×1 at 0.0082 0.0087 0.0526; neighbours 6 O at 1.96–2.23 Å
Fe ×1 at 0.6688 0.3572 0.9907; neighbours 6 O at 1.90–2.18 Å
Fe ×1 at 0.3517 0.6730 0.9920; neighbours 6 O at 1.99–2.23 Å
Si ×1 at 0.4748 0.1382 0.3673; neighbours 4 O at 1.60–1.64 Å
Si ×1 at 0.1335 0.4740 0.3669; neighbours 4 O at 1.60–1.64 Å
Bi ×1 at 0.9086 0.9109 0.6899; neighbours 3 O at 2.08–2.13 Å
O ×1 at 0.6709 0.9916 0.8677; neighbours 2 Fe at 2.06–2.11 Å, 1 Bi at 2.11 Å, 1 Mg at 2.11 Å
O ×1 at 0.9673 0.6526 0.8668; neighbours 2 Fe at 2.01–2.08 Å, 1 Bi at 2.13 Å, 1 Mg at 2.16 Å
O ×1 at 0.2758 0.2584 0.8623; neighbours 2 Fe at 1.97–2.13 Å, 1 Bi at 2.08 Å, 1 Mg at 2.23 Å
O ×1 at 0.4047 0.0651 0.1609; neighbours 1 Si at 1.60 Å, 1 Mg at 2.01 Å, 2 Fe at 2.18–2.20 Å
O ×1 at 0.0483 0.3929 0.1607; neighbours 1 Si at 1.60 Å, 1 Mg at 2.00 Å, 2 Fe at 2.18–2.23 Å
O ×1 at 0.6921 0.6804 0.1404; neighbours 2 Fe at 1.90–1.99 Å, 1 Mg at 1.96 Å
O ×1 at 0.3270 0.8289 0.4467; neighbours 2 Si at 1.63 Å
O ×1 at 0.8298 0.3288 0.4518; neighbours 2 Si at 1.63 Å
O ×1 at 0.3254 0.3265 0.4440; neighbours 2 Si at 1.63 Å
Volume 182.4 Å³ per formula unit, formation energy -3367 kJ/mol